# Isostructural M2CoSi2O7, M = Ca, Sr and Ba, P-42_1m (No. 113) (computed, ±0.7 kcal/mol per atom)

{"compound": "Ca2CoSi2O7", "a (Å)": "7.809", "c (Å)": "4.986", "M–O distance (Å)": "2.39", "formation energy (kcal/mol)": "-839"}
{"compound": "Sr2CoSi2O7", "a (Å)": "8.002", "c (Å)": "5.140", "M–O distance (Å)": "2.54", "formation energy (kcal/mol)": "-848"}
{"compound": "Ba2CoSi2O7", "a (Å)": "8.201", "c (Å)": "5.377", "M–O distance (Å)": "2.65", "formation energy (kcal/mol)": "-842"}

---

# CoSi polymorphs (±0.3 kcal/mol)

a) Pm-3m, 21.3 Å³ per formula unit, relative energy 9.7 kcal/mol
   Co: 8 Si at 2.40 Å, 6 Co at 2.77 Å
   Si: 8 Co at 2.40 Å

b) P2_13, 21.5 Å³ per formula unit, relative energy 0.0 kcal/mol
   Co: 7 Si at 2.30–2.43 Å, 6 Co at 2.72 Å
   Si: 7 Co at 2.30–2.43 Å

---

# Li2Co2Si2O7 polymorphs (±2 kcal/mol)

A) Ama2, 153.9 Å³ per formula unit, relative energy 9.6 kcal/mol; a = 13.242 Å, b = 9.561 Å, c = 4.861 Å
   Li: 4 to 5 O at 2.05–2.36 Å
   Co: 4 O at 1.91–1.99 Å
   Si: 4 O at 1.61–1.65 Å
   O: 1 to 2 Si at 1.61–1.65 Å, 0 to 2 Li at 2.05–2.36 Å, 0 to 2 Co at 1.91–1.99 Å

B) Ama2, 133.1 Å³ per formula unit, relative energy 3.0 kcal/mol; a = 12.987 Å, b = 8.213 Å, c = 4.990 Å
   Li: 4 O at 1.92–2.03 Å
   Co: 5 to 6 O at 2.04–2.22 Å
   Si: 4 O at 1.60–1.68 Å
   O: 1 to 2 Si at 1.60–1.68 Å, 1 to 2 Co at 2.04–2.22 Å, 0 to 2 Li at 1.92–2.03 Å

C) P2_1/c, 143.6 Å³ per formula unit, relative energy 0.0 kcal/mol; a = 5.402 Å, b = 12.958 Å, c = 9.791 Å, β = 123.0 °
   Li: 3 to 4 O at 1.95–2.26 Å
   Co: 4 to 6 O at 1.95–2.37 Å
   Si: 4 O at 1.59–1.66 Å
   O: 1 to 2 Si at 1.59–1.66 Å, 1 to 3 Co at 1.95–2.37 Å, 0 to 2 Li at 1.95–2.26 Å

---

# Isostructural ZCoSi, Z = La, Ce, Pr, Nd, Sm, Gd and Tb, P4/nmm (No. 129) (±0.05 eV per atom)

| compound | a (Å) | c (Å) | volume per formula unit (Å³) | Z–Si distance (Å) | formation energy (eV per formula unit) |
| --- | --- | --- | --- | --- | --- |
| LaCoSi | 4.026 | 7.378 | 59.8 | 3.05 | −2.01 |
| CeCoSi | 3.992 | 7.117 | 56.7 | 3.01 | −2.15 |
| PrCoSi | 3.977 | 7.134 | 56.4 | 3.00 | −2.10 |
| NdCoSi | 3.965 | 7.070 | 55.6 | 2.98 | −2.12 |
| SmCoSi | 3.956 | 6.896 | 53.9 | 2.96 | −2.16 |
| GdCoSi | 3.941 | 6.830 | 53.1 | 2.94 | −2.19 |
| TbCoSi | 3.930 | 6.756 | 52.2 | 2.92 | −2.25 |

---

# Relaxed crystal structures

LiCrP2O7
Space group P1 (No. 1), 22 atoms in the conventional cell
Cell: a = 4.862 Å, b = 7.731 Å, c = 8.625 Å, α = 114.92 °, β = 90.03 °, γ = 108.12 °
Li ×1 at 0.6172 0.5038 0.6741; neighbours 4 O at 1.83–2.14 Å
Li ×1 at 0.8884 0.5022 0.1687; neighbours 4 O at 1.83–2.13 Å
Cr ×1 at 0.1690 0.9933 0.4378; neighbours 5 O at 1.90–2.03 Å
Cr ×1 at 0.8252 0.9965 0.9401; neighbours 5 O at 1.90–2.03 Å
P ×1 at 0.8050 0.2227 0.3355; neighbours 4 O at 1.46–1.69 Å
P ×1 at 0.5577 0.7876 0.1894; neighbours 4 O at 1.46–1.69 Å
P ×1 at 0.2309 0.7878 0.6897; neighbours 4 O at 1.46–1.70 Å
P ×1 at 0.4167 0.2233 0.8353; neighbours 4 O at 1.46–1.69 Å
O ×1 at 0.8139 0.7840 0.2900; neighbours 1 P at 1.53 Å, 1 Cr at 1.94 Å, 1 Li at 2.13 Å
O ×1 at 0.4081 0.2103 0.6528; neighbours 1 P at 1.53 Å, 1 Cr at 1.94 Å, 1 Li at 2.10 Å
O ×1 at 0.0723 0.1776 0.3739; neighbours 1 P at 1.52 Å, 1 Cr at 1.91 Å
O ×1 at 0.5271 0.0154 0.3172; neighbours 2 P at 1.69 Å, 1 Cr at 2.03 Å
O ×1 at 0.1107 0.1835 0.8824; neighbours 1 P at 1.51 Å, 1 Cr at 1.90 Å
O ×1 at 0.7920 0.2125 0.1540; neighbours 1 P at 1.53 Å, 1 Cr at 1.95 Å, 1 Li at 2.09 Å
O ×1 at 0.9721 0.7875 0.7909; neighbours 1 P at 1.53 Å, 1 Cr at 1.93 Å, 1 Li at 2.14 Å
O ×1 at 0.1717 0.8082 0.5277; neighbours 1 P at 1.51 Å, 1 Cr at 1.90 Å
O ×1 at 0.3658 0.6392 0.6777; neighbours 1 P at 1.46 Å, 1 Li at 1.83 Å
O ×1 at 0.2741 0.6398 0.1759; neighbours 1 P at 1.46 Å, 1 Li at 1.83 Å
O ×1 at 0.6392 0.8100 0.0285; neighbours 1 P at 1.51 Å, 1 Cr at 1.90 Å
O ×1 at 0.7524 0.4017 0.4640; neighbours 1 P at 1.46 Å, 1 Li at 1.86 Å
O ×1 at 0.6535 0.4025 0.9584; neighbours 1 P at 1.46 Å, 1 Li at 1.86 Å
O ×1 at 0.4898 0.0157 0.8158; neighbours 2 P at 1.69 Å, 1 Cr at 2.03 Å
Volume 138.1 Å³ per formula unit, formation energy -26.17 eV per formula unit

---

CrMnPt6
Space group P4/mmm (No. 123), 8 atoms in the conventional cell
Cell: a = 3.876 Å, c = 7.747 Å
Mn ×1 at 0.0000 0.0000 0.5000; neighbours 12 Pt at 2.74–2.76 Å
Cr ×1 at 0.0000 0.0000 0.0000; neighbours 12 Pt at 2.72–2.74 Å
Pt ×1 at 0.5000 0.5000 0.0000; neighbours 8 Pt at 2.72 Å, 4 Cr at 2.74 Å
Pt ×1 at 0.5000 0.5000 0.5000; neighbours 4 Mn at 2.74 Å, 8 Pt at 2.76 Å
Pt ×4 at 0.5000 0.0000 0.2468; neighbours 8 Pt at 2.72–2.76 Å, 2 Cr at 2.72 Å, 2 Mn at 2.76 Å
Volume 116.4 Å³ per formula unit, formation energy -2.87 eV per formula unit
Same arrangement of atoms: Ni6CuAl, Ni6AlSi, MnFePd6, SrCaPb6

---

# Isostructural CrE, E = Ni, Pd and Pt, R-3m (No. 166) (±5 kJ/mol per atom)

| compound | a (Å) | c (Å) | volume per formula unit (Å³) | shortest distance from E (Å) | formation energy from the elements (kJ/mol) |
| --- | --- | --- | --- | --- | --- |
| CrNi | 2.505 | 12.514 | 22.7 | 2.51 | 33 |
| CrPd | 2.750 | 13.002 | 28.4 | 2.69 | 13 |
| CrPt | 2.732 | 13.052 | 28.1 | 2.69 | -21 |

---

# Relaxed crystal structures

Cr3Ni2Si
Space group Fd-3m (No. 227), 96 atoms in the conventional cell, origin choice 2
Cell: a = 10.539 Å
Cr ×48 at 0.6250 0.6250 0.3129; neighbours 4 Ni at 2.48–2.71 Å, 2 Si at 2.71 Å, 8 Cr at 2.79 Å
Si ×16 at 0.7500 0.0000 0.2500; neighbours 6 Ni at 2.29 Å, 6 Cr at 2.71 Å
Ni ×32 at 0.4594 0.7906 0.9594; neighbours 3 Si at 2.29 Å, 6 Cr at 2.48–2.71 Å, 3 Ni at 2.52 Å
Volume 73.2 Å³ per formula unit, formation energy -52 kJ/mol
Same arrangement of atoms: Na3AuIn2, Mg3MnNi2, V3Ni2Si, Mg3TiNi2

---

MgCr2Sb4O12
Space group P2 (No. 3), 19 atoms in the conventional cell
Cell: a = 4.911 Å, b = 9.446 Å, c = 4.921 Å, β = 90.91 °
Mg ×1 at 0.5000 0.9878 0.0000; neighbours 6 O at 1.94–2.13 Å
Cr ×1 at 0.0000 0.0073 0.0000; neighbours 6 O at 1.98–2.06 Å
Cr ×1 at 0.5000 0.4915 0.5000; neighbours 6 O at 1.93–2.16 Å
Sb ×1 at 0.0000 0.3410 0.0000; neighbours 4 O at 2.12–2.24 Å
Sb ×1 at 0.5000 0.8071 0.5000; neighbours 4 O at 2.05–2.31 Å
Sb ×1 at 0.5000 0.1660 0.5000; neighbours 6 O at 1.98–2.03 Å
Sb ×1 at 0.0000 0.6680 0.0000; neighbours 6 O at 1.99–2.05 Å
O ×2 at 0.2124 0.8344 0.8626; neighbours 2 Sb at 2.01–2.31 Å, 1 Cr at 2.06 Å, 1 Mg at 2.13 Å
O ×2 at 0.2040 0.5133 0.8175; neighbours 2 Sb at 1.99–2.12 Å, 1 Cr at 2.16 Å
O ×2 at 0.2592 0.1345 0.8133; neighbours 1 Sb at 1.98 Å, 1 Cr at 1.99 Å, 1 Mg at 2.03 Å
O ×2 at 0.6925 0.3327 0.6597; neighbours 1 Cr at 1.93 Å, 2 Sb at 1.99–2.24 Å
O ×2 at 0.7344 0.0193 0.6929; neighbours 1 Mg at 1.94 Å, 1 Cr at 1.98 Å, 1 Sb at 2.03 Å
O ×2 at 0.7206 0.6501 0.6866; neighbours 2 Sb at 2.05 Å, 1 Cr at 2.06 Å
Volume 228.2 Å³ per formula unit, formation energy -3140 kJ/mol

---

# Isostructural CrG3, G = Ni, Pd and Pt, Pm-3m (No. 221)

compound,a (Å),volume per formula unit (Å³),G–Cr distance (Å),formation energy (kJ/mol)
CrNi3,3.538,44.3,2.50,9
CrPd3,3.853,57.2,2.72,-49
CrPt3,3.865,57.8,2.73,-104